## Crystal structures of ZnB4O7 (calculated, machine-learned potential, ±8 kJ/mol)

a) Pbca, 119.1 Å³ per formula unit, energy above the lowest 0.0 kJ/mol
   Zn: 4 O at 1.96–2.03 Å
   B: 3 to 4 O at 1.34–1.54 Å
   O: 2 B at 1.34–1.54 Å, 0 to 1 Zn at 1.96–2.03 Å

b) Cmcm, 89.5 Å³ per formula unit, energy above the lowest 6.1 kJ/mol
   Zn: 5 O at 2.01–2.04 Å
   B: 4 O at 1.43–1.55 Å
   O: 2 to 3 B at 1.43–1.55 Å, 0 to 1 Zn at 2.01–2.04 Å

## Crystal structures of ZnBi (±1.3 kJ/mol)

A) Pbca, 52.9 Å³ per formula unit, energy above the lowest 0.0 kJ/mol
   Zn: 4 Bi at 2.73–2.99 Å, 1 Zn at 2.75 Å
   Bi: 4 Zn at 2.73–2.99 Å, 1 Bi at 3.00 Å
B) P-1, 56.5 Å³ per formula unit, energy above the lowest 3.8 kJ/mol
   Zn: 4 Bi at 2.71–3.05 Å, 1 Zn at 2.71 Å
   Bi: 4 Zn at 2.71–3.05 Å, 1 Bi at 3.05 Å

## Crystal structures of ZnBi2O5 (±5 kJ/mol)

A) Cmcm, 121.7 Å³ per formula unit, relative energy 111.9 kJ/mol; a = 4.226 Å, b = 10.574 Å, c = 10.896 Å
   Zn: 6 O at 2.02–2.30 Å
   Bi: 6 O at 2.11–2.51 Å
   O: 2 to 3 Bi at 2.11–2.51 Å, 1 to 2 Zn at 2.02–2.30 Å

B) P1, 113.6 Å³ per formula unit, relative energy 102.0 kJ/mol; a = 3.637 Å, b = 5.023 Å, c = 12.668 Å, α = 97.6 °, β = 97.7 °, γ = 90.4 °
   Zn: 4 to 6 O at 1.92–2.34 Å
   Bi: 5 to 6 O at 1.96–2.85 Å
   O: 0 to 2 Zn at 1.92–2.34 Å, 1 to 3 Bi at 1.96–2.85 Å

C) Pbca, 109.2 Å³ per formula unit, relative energy 0.0 kJ/mol; a = 5.494 Å, b = 15.966 Å, c = 9.960 Å
   Zn: 5 O at 1.96–2.21 Å
   Bi: 6 O at 2.04–2.74 Å
   O: 2 to 3 Bi at 2.04–2.74 Å, 0 to 2 Zn at 1.96–2.21 Å

## Crystal structures of ZnBi2TiO6 (±6 kJ/mol)

1) P1, 137.6 Å³ per formula unit, energy above the lowest 0.0 kJ/mol
   Ti: 5 O at 1.73–2.01 Å
   Zn: 5 O at 1.91–2.12 Å
   Bi: 6 to 7 O at 2.13–2.87 Å
   O: 0 to 2 Zn at 1.91–2.12 Å, 2 to 3 Bi at 2.13–2.87 Å, 0 to 2 Ti at 1.73–2.01 Å

2) Cm, 136.6 Å³ per formula unit, energy above the lowest 8.4 kJ/mol
   Ti: 6 O at 1.69–2.66 Å
   Zn: 5 O at 1.96–2.05 Å
   Bi: 4 to 7 O at 2.13–2.81 Å
   O: 0 to 2 Ti at 1.69–2.66 Å, 0 to 2 Zn at 1.96–2.05 Å, 0 to 3 Bi at 2.13–2.81 Å

3) Fm-3m, 118.0 Å³ per formula unit, energy above the lowest 256.5 kJ/mol
   Ti: 6 O at 1.91 Å
   Zn: 6 O at 1.98 Å
   Bi: 12 O at 2.75 Å
   O: 1 Ti at 1.91 Å, 1 Zn at 1.98 Å, 4 Bi at 2.75 Å

4) P1, 137.7 Å³ per formula unit, energy above the lowest 7.1 kJ/mol
   Ti: 5 O at 1.75–2.00 Å
   Zn: 4 O at 1.92–2.03 Å
   Bi: 6 O at 2.13–2.88 Å
   O: 0 to 1 Ti at 1.75–2.00 Å, 0 to 1 Zn at 1.92–2.03 Å, 2 Bi at 2.13–2.88 Å

5) P1, 135.0 Å³ per formula unit, energy above the lowest 11.8 kJ/mol
   Ti: 6 O at 1.76–2.66 Å
   Zn: 5 O at 1.92–2.08 Å
   Bi: 6 O at 2.15–2.76 Å
   O: 0 to 1 Zn at 1.92–2.08 Å, 2 Bi at 2.15–2.76 Å, 1 Ti at 1.76–2.66 Å

## Crystal structures of ZnBi38O60 (±7 meV/atom)

a) C2, 1592.6 Å³ per formula unit, relative energy 3 meV/atom
   Zn: 4 O at 1.95–1.99 Å
   Bi: 4 to 6 O at 1.98–2.92 Å
   O: 2 to 4 Bi at 1.98–2.92 Å, 0 to 1 Zn at 1.95–1.99 Å

b) P3, 1586.1 Å³ per formula unit, relative energy 0 meV/atom
   Zn: 4 O at 1.98 Å
   Bi: 4 to 5 O at 1.98–2.76 Å
   O: 3 to 4 Bi at 1.98–2.76 Å, 0 to 1 Zn at 1.98 Å

## Crystal structures of ZnBi4O8

1) Cm, 204.9 Å³ per formula unit, relative energy 64 meV/atom
   Zn: 6 O at 2.04–2.31 Å
   Bi: 6 to 7 O at 2.07–2.92 Å
   O: 3 to 4 Bi at 2.07–2.92 Å, 0 to 2 Zn at 2.04–2.31 Å

2) Cm, 201.2 Å³ per formula unit, relative energy 0 meV/atom
   Zn: 5 O at 1.93–2.24 Å
   Bi: 4 to 6 O at 2.05–2.77 Å
   O: 2 to 3 Bi at 2.05–2.77 Å, 0 to 2 Zn at 1.93–2.24 Å

3) P1, 199.1 Å³ per formula unit, relative energy 35 meV/atom
   Zn: 4 O at 1.93–2.04 Å
   Bi: 5 to 6 O at 2.05–2.90 Å
   O: 0 to 1 Zn at 1.93–2.04 Å, 2 to 4 Bi at 2.05–2.90 Å